Crystal structure (calculated, machine-learned potential, ±1.2 kcal/mol per atom)

PrMn5Co7
Space group Imm2 (No. 44), 26 atoms in the conventional cell
Cell: a = 4.701 Å, b = 8.578 Å, c = 8.432 Å
Pr ×2 at 0.5000 0.5000 0.5027; neighbours 10 Co at 3.01–3.11 Å, 10 Mn at 3.03–3.27 Å, 2 Pr at 4.70 Å
Mn ×8 at 0.7522 0.2551 0.7494; neighbours 3 Mn at 2.33–2.50 Å, 7 Co at 2.41–2.65 Å, 2 Pr at 3.19–3.27 Å
Mn ×2 at 0.0000 0.5000 0.2756; neighbours 4 Mn at 2.50 Å, 6 Co at 2.60–2.77 Å, 2 Pr at 3.03 Å
Co ×2 at 0.5000 0.5000 0.8598; neighbours 9 Co at 2.35–2.89 Å, 4 Mn at 2.59 Å, 1 Pr at 3.01 Å
Co ×2 at 0.5000 0.5000 0.1383; neighbours 7 Co at 2.35–2.88 Å, 6 Mn at 2.62–2.65 Å, 1 Pr at 3.07 Å
Co ×4 at 0.0000 0.3623 0.0006; neighbours 8 Co at 2.36–2.89 Å, 5 Mn at 2.59–2.61 Å, 1 Pr at 3.11 Å
Co ×2 at 0.0000 0.5000 0.7275; neighbours 4 Mn at 2.41 Å, 6 Co at 2.59–2.80 Å, 2 Pr at 3.02 Å
Co ×4 at 0.5000 0.7633 0.9985; neighbours 5 Mn at 2.42–2.77 Å, 5 Co at 2.54–2.80 Å, 2 Pr at 3.11 Å
Volume 170.0 Å³ per formula unit, formation energy 17 kcal/mol